Crystal structure (calculated, ±0.05 eV per atom)

### EuNi7In6
Space group Ibam (No. 72), 56 atoms in the conventional cell
Cell: a = 8.028 Å, b = 9.201 Å, c = 12.460 Å
Eu ×4; neighbours 8 Ni at 3.29–3.85 Å, 12 In at 3.44 Å
In ×8; neighbours 6 Ni at 2.63–2.83 Å, 5 In at 2.94–3.04 Å, 2 Eu at 3.45 Å
In ×16; neighbours 7 Ni at 2.58–2.85 Å, 4 In at 2.98–3.48 Å, 2 Eu at 3.44 Å
Ni ×8; neighbours 3 Ni at 2.49–2.69 Å, 7 In at 2.69–2.83 Å, 2 Eu at 3.85 Å
Ni ×16; neighbours 5 Ni at 2.49–2.78 Å, 5 In at 2.58–2.71 Å, 1 Eu at 3.29 Å
Ni ×4; neighbours 6 Ni at 2.49 Å, 6 In at 2.63–2.85 Å
Volume 230.1 Å³ per formula unit, formation energy -4.22 eV per formula unit